## Crystal structure (computed, machine-learned potential, ±0.05 eV/atom)

Zr3Rh
Space group I4/mmm (No. 139), 8 atoms in the conventional cell
Cell: a = 3.973 Å, c = 9.957 Å
Zr ×4 at 0.0000 0.5000 0.2500
Zr ×2 at 0.0000 0.0000 0.5000
Rh ×2 at 0.0000 0.0000 0.0000
Volume 78.6 Å³ per formula unit, formation energy -0.214 eV/atom
Same arrangement of atoms: Dy3As